Relaxed crystal structures (computed, machine-learned potential, ±0.05 eV per atom)

LaPdSb3
Space group Pbcm (No. 57), 40 atoms in the conventional cell
Cell: a = 12.908 Å, b = 6.307 Å, c = 12.468 Å
La ×4 at 0.6906 0.7727 0.2500
La ×4 at 0.3014 0.7500 0.0000
Sb ×4 at 0.2216 0.7628 0.2500
Sb ×4 at 0.0272 0.7500 0.0000
Sb ×4 at 0.9376 0.9206 0.2500
Sb ×4 at 0.7664 0.7500 0.0000
Sb ×8 at 0.5023 0.5113 0.1222
Pd ×8 at 0.8988 0.5504 0.1343
Volume 126.9 Å³ per formula unit, formation energy -4.22 eV per formula unit

---

La2Pd3Sb3
Space group R-3m (No. 166), 24 atoms in the conventional cell
Cell: a = 4.495 Å, c = 31.722 Å
La ×6 at 0.6667 0.3333 0.5899
Sb ×6 at 0.6667 0.3333 0.4680
Sb ×3 at 0.3333 0.6667 0.6667
Pd ×6 at 0.0000 0.0000 0.3562
Pd ×3 at 0.0000 0.0000 0.5000
Volume 185.0 Å³ per formula unit, formation energy -6.81 eV per formula unit

---

LaPd2Sb
Space group R-3m (No. 166), 12 atoms in the conventional cell
Cell: a = 4.581 Å, c = 14.277 Å
La ×3 at 0.6667 0.3333 0.3333
Sb ×3 at 0.0000 0.0000 0.5000
Pd ×6 at 0.3333 0.6667 0.4554
Volume 86.5 Å³ per formula unit, formation energy -3.78 eV per formula unit

---

LaPdSb
Space group P6_3/mmc (No. 194), 6 atoms in the conventional cell
Cell: a = 4.582 Å, c = 8.134 Å
La ×2 at 0.0000 0.0000 0.5000
Sb ×2 at 0.3333 0.6667 0.7500
Pd ×2 at 0.3333 0.6667 0.2500
Volume 73.9 Å³ per formula unit, formation energy -3.82 eV per formula unit

---

LaPdSb
Space group C2/m (No. 12), 12 atoms in the conventional cell
Cell: a = 16.724 Å, b = 3.964 Å, c = 4.600 Å, β = 96.12 °
La ×4 at 0.3984 0.0000 0.7227
Sb ×4 at 0.7052 0.5000 0.8102
Pd ×4 at 0.4543 0.5000 0.2339
Volume 75.8 Å³ per formula unit, formation energy -2.55 eV per formula unit

---

LaPd2Sb2
Space group P4/nmm (No. 129), 10 atoms in the conventional cell, origin choice 2
Cell: a = 4.607 Å, c = 10.441 Å
La ×2 at 0.2500 0.2500 0.2412
Sb ×2 at 0.2500 0.7500 0.5000
Sb ×2 at 0.2500 0.2500 0.8730
Pd ×2 at 0.2500 0.7500 0.0000
Pd ×2 at 0.2500 0.2500 0.6259
Volume 110.8 Å³ per formula unit, formation energy -4.98 eV per formula unit

---

La3Pd4Si4
Space group Immm (No. 71), 22 atoms in the conventional cell
Cell: a = 4.215 Å, b = 4.265 Å, c = 24.494 Å
La ×4 at 0.0000 0.5000 0.6474
La ×2 at 0.5000 0.5000 0.0000
Si ×4 at 0.5000 0.0000 0.6982
Si ×4 at 0.5000 0.5000 0.5489
Pd ×4 at 0.5000 0.5000 0.7515
Pd ×4 at 0.0000 0.5000 0.9017
Volume 220.2 Å³ per formula unit, formation energy -10.61 eV per formula unit

---

La3Pd20Si6
Space group Fm-3m (No. 225), 116 atoms in the conventional cell
Cell: a = 12.258 Å
La ×8 at 0.7500 0.2500 0.7500
La ×4 at 0.0000 0.5000 0.5000
Si ×24 at 0.7677 0.0000 0.5000
Pd ×32 at 0.8857 0.3857 0.8857
Pd ×48 at 0.0000 0.1739 0.1739
Volume 460.4 Å³ per formula unit, formation energy -23.83 eV per formula unit


Crystal structures of LaPdSb (±0.5 kcal/mol)

1) C2/m, 75.8 Å³ per formula unit, energy above the lowest 29.5 kcal/mol; a = 16.724 Å, b = 3.964 Å, c = 4.600 Å, β = 96.1 °
   La (0.398, 0.000, 0.723): 6 Pd at 3.14–3.21 Å, 5 Sb at 3.30–3.51 Å, 6 La at 3.96–4.60 Å
   Sb (0.705, 0.500, 0.810): 1 Pd at 2.65 Å, 2 Sb at 2.94 Å, 5 La at 3.30–3.51 Å
   Pd (0.454, 0.500, 0.234): 1 Sb at 2.65 Å, 2 Pd at 2.74–2.77 Å, 6 La at 3.14–3.21 Å

2) P6_3/mmc, 73.9 Å³ per formula unit, energy above the lowest 0.1 kcal/mol; a = 4.582 Å, c = 8.134 Å
   La (0.000, 0.000, 0.500): 6 Pd at 3.34 Å, 6 Sb at 3.34 Å, 8 La at 4.07–4.58 Å
   Sb (0.333, 0.667, 0.750): 3 Pd at 2.65 Å, 6 La at 3.34 Å
   Pd (0.333, 0.667, 0.250): 3 Sb at 2.65 Å, 6 La at 3.34 Å

3) P6_3mc, 73.8 Å³ per formula unit, energy above the lowest 0.0 kcal/mol; a = 4.582 Å, c = 8.113 Å
   La (0.000, 0.000, 1.000): 6 Pd at 3.24–3.43 Å, 6 Sb at 3.29–3.38 Å, 8 La at 4.06–4.58 Å
   Sb (0.667, 0.333, 0.740): 3 Pd at 2.66 Å, 6 La at 3.29–3.38 Å
   Pd (0.667, 0.333, 0.269): 3 Sb at 2.66 Å, 6 La at 3.24–3.43 Å


Crystal structures of LaPdSn (±1.9 kJ/mol)

a) Pnma, 71.0 Å³ per formula unit, energy above the lowest 2.3 kJ/mol
   La: 6 Pd at 3.13–3.50 Å, 6 Sn at 3.28–3.40 Å, 6 La at 3.89–4.72 Å
   Sn: 4 Pd at 2.73–2.90 Å, 6 La at 3.28–3.40 Å
   Pd: 4 Sn at 2.73–2.90 Å, 6 La at 3.13–3.50 Å
b) P-62m, 69.8 Å³ per formula unit, energy above the lowest 0.0 kJ/mol
   La: 5 Pd at 3.10–3.16 Å, 6 Sn at 3.31–3.45 Å, 6 La at 3.97–4.16 Å
   Sn: 4 Pd at 2.81–2.92 Å, 2 Sn at 3.26 Å, 6 La at 3.31–3.45 Å
   Pd: 3 Sn at 2.92 Å, 6 La at 3.10 Å
   Pd: 6 Sn at 2.81 Å, 3 La at 3.16 Å